Relaxed crystal structures (computed, from a machine-learned potential, ±0.7 kcal/mol per atom)

KCuZnTe2
Space group I-4m2 (No. 119), 10 atoms in the conventional cell
Cell: a = 4.238 Å, c = 14.793 Å
K ×2 at 0.5000 0.5000 0.0000; neighbours 8 Te at 3.63 Å, 4 K at 4.24 Å
Zn ×2 at 0.0000 0.5000 0.7500; neighbours 4 Te at 2.68 Å, 4 Cu at 3.00 Å
Cu ×2 at 0.5000 0.0000 0.7500; neighbours 4 Te at 2.68 Å, 4 Zn at 3.00 Å
Te ×4 at 0.5000 0.5000 0.6387; neighbours 2 Zn at 2.68 Å, 2 Cu at 2.68 Å, 4 K at 3.63 Å
Volume 132.9 Å³ per formula unit, formation energy -80 kcal/mol

Cs2KPrI6
Space group Fm-3m (No. 225), 40 atoms in the conventional cell
Cell: a = 12.640 Å
Cs ×8 at 0.7500 0.2500 0.7500; neighbours 12 I at 4.47 Å
K ×4 at 0.0000 0.0000 0.0000; neighbours 6 I at 3.25 Å
Pr ×4 at 0.0000 0.0000 0.5000; neighbours 6 I at 3.07 Å
I ×24 at 0.7425 0.5000 0.5000; neighbours 1 Pr at 3.07 Å, 1 K at 3.25 Å, 4 Cs at 4.47 Å
Volume 504.8 Å³ per formula unit, formation energy -388 kcal/mol
Same arrangement of atoms: Sr2FeTaO6, Cs2CuNdBr6, Cs2InAuBr6, Rb2CuGaF6

CaCrO2
Space group I4_1/amd (No. 141), 32 atoms in the conventional cell, origin choice 2
Cell: a = 6.140 Å, c = 10.570 Å
Ca ×8 at 0.0000 0.5000 0.0000; neighbours 6 O at 2.31–2.39 Å
Cr ×8 at 0.2500 0.2500 0.2500; neighbours 4 O at 2.07 Å
O ×16 at 0.7212 0.7500 0.0242; neighbours 2 Cr at 2.07 Å, 3 Ca at 2.31–2.39 Å
Volume 49.8 Å³ per formula unit, formation energy -233 kcal/mol

CaNi4S8
Space group R-3m (No. 166), 39 atoms in the conventional cell
Cell: a = 6.969 Å, c = 16.904 Å
Ca ×3 at 0.3333 0.6667 0.6667; neighbours 6 S at 2.63 Å
Ni ×3 at 0.6667 0.3333 0.8333; neighbours 6 S at 2.30 Å
Ni ×9 at 0.8333 0.6667 0.6667; neighbours 6 S at 2.31 Å
S ×18 at 0.9571 0.4785 0.7449; neighbours 3 Ni at 2.30 Å, 1 Ca at 2.63 Å
S ×6 at 0.6667 0.3333 0.5978; neighbours 3 Ni at 2.32 Å
Volume 237.0 Å³ per formula unit, formation energy -153 kcal/mol
Same arrangement of atoms: MgNi4O8, CaCo4S8, ZnMn4S8, MgNi4S8

Relaxed crystal structures (±0.05 eV/atom)

Cs2Co3S4
Space group Ibam (No. 72), 36 atoms in the conventional cell
Cell: a = 5.721 Å, b = 11.221 Å, c = 13.735 Å
Cs ×8 at 0.2338 0.1203 0.5000
Co ×8 at 0.5000 0.2695 0.2500
Co ×4 at 0.0000 0.5000 0.2500
S ×16 at 0.7783 0.6332 0.3422
Volume 220.5 Å³ per formula unit, formation energy -0.833 eV/atom

NiHo2B4O10
Space group P2_1/c (No. 14), 34 atoms in the conventional cell
Cell: a = 4.489 Å, b = 7.212 Å, c = 9.334 Å, β = 91.39 °
Ho ×4 at 0.9960 0.3985 0.3346
Ni ×2 at 0.0000 0.0000 0.5000
B ×4 at 0.4726 0.2636 0.5857
B ×4 at 0.4633 0.5964 0.1602
O ×4 at 0.2224 0.4032 0.8341
O ×4 at 0.3217 0.0917 0.6425
O ×4 at 0.3310 0.7942 0.5361
O ×4 at 0.3261 0.8288 0.7940
O ×4 at 0.2505 0.1088 0.0399
Volume 151.0 Å³ per formula unit, formation energy -3.033 eV/atom

LiTiP4O12
Space group P2_1 (No. 4), 36 atoms in the conventional cell
Cell: a = 6.673 Å, b = 8.874 Å, c = 7.327 Å, β = 99.34 °
Li ×2 at 0.8352 0.9576 0.7079
Ti ×2 at 0.7752 0.6305 0.2452
P ×2 at 0.0324 0.6599 0.9083
P ×2 at 0.9300 0.4376 0.6242
P ×2 at 0.5513 0.2856 0.0930
P ×2 at 0.5333 0.5808 0.5791
O ×2 at 0.9206 0.0417 0.2425
O ×2 at 0.9288 0.4845 0.4272
O ×2 at 0.0260 0.0724 0.9329
O ×2 at 0.9899 0.2797 0.6670
O ×2 at 0.7458 0.2213 0.0219
O ×2 at 0.8932 0.7755 0.8206
O ×2 at 0.7126 0.4699 0.6785
O ×2 at 0.6283 0.6832 0.4561
O ×2 at 0.3855 0.2641 0.9315
O ×2 at 0.5204 0.1735 0.2504
O ×2 at 0.6444 0.9929 0.4999
O ×2 at 0.5820 0.4425 0.1616
Volume 214.1 Å³ per formula unit, formation energy -2.571 eV/atom

Rb2LiSmCl6
Space group Fm-3m (No. 225), 40 atoms in the conventional cell
Cell: a = 10.328 Å
Rb ×8 at 0.7500 0.7500 0.7500
Li ×4 at 0.5000 0.0000 0.0000
Sm ×4 at 0.0000 0.0000 0.0000
Cl ×24 at 0.7570 0.0000 0.5000
Volume 275.4 Å³ per formula unit, formation energy -2.414 eV/atom

MgH10Se2O10
Space group C2/c (No. 15), 92 atoms in the conventional cell
Cell: a = 14.547 Å, b = 7.510 Å, c = 10.940 Å, β = 126.71 °
Mg ×4 at 0.0000 0.9675 0.7500
H ×8 at 0.3252 0.0668 0.9377
H ×8 at 0.7699 0.5125 0.0179
H ×8 at 0.9413 0.3776 0.1681
H ×8 at 0.9394 0.6855 0.1693
H ×8 at 0.1830 0.7684 0.7313
Se ×8 at 0.6370 0.3682 0.1129
O ×4 at 0.0000 0.6991 0.7500
O ×8 at 0.8437 0.4683 0.5357
O ×8 at 0.2134 0.6456 0.7426
O ×8 at 0.8612 0.0352 0.0222
O ×8 at 0.8865 0.0370 0.3098
O ×4 at 0.0000 0.7621 0.2500
Volume 239.5 Å³ per formula unit, formation energy -1.269 eV/atom

Pb10Nb6O25
Space group P1 (No. 1), 41 atoms in the conventional cell
Cell: a = 7.541 Å, b = 7.555 Å, c = 10.779 Å, α = 90.74 °, β = 90.12 °, γ = 90.23 °
Nb ×1 at 0.2550 0.7453 0.7379
Nb ×1 at 0.0030 0.4986 0.9880
Nb ×1 at 0.7563 0.2635 0.2420
Nb ×1 at 0.5026 0.0034 0.4925
Nb ×1 at 0.7492 0.7419 0.7379
Nb ×1 at 0.2430 0.2607 0.2427
Pb ×1 at 0.0001 0.9924 0.9950
Pb ×1 at 0.5009 0.4755 0.4855
Pb ×1 at 0.2604 0.2315 0.7470
Pb ×1 at 0.0184 0.9897 0.4747
Pb ×1 at 0.7725 0.7499 0.2528
Pb ×1 at 0.2386 0.7399 0.2508
Pb ×1 at 0.0005 0.4407 0.4937
Pb ×1 at 0.5290 0.5013 0.9924
Pb ×1 at 0.7465 0.2223 0.7424
Pb ×1 at 0.5012 0.9776 0.9835
O ×1 at 0.2935 0.5434 0.6446
O ×1 at 0.9974 0.2610 0.9327
O ×1 at 0.9968 0.2157 0.3139
O ×1 at 0.3081 0.1070 0.3940
O ×1 at 0.2037 0.0711 0.1312
O ×1 at 0.7950 0.0731 0.1311
O ×1 at 0.2981 0.9152 0.6126
O ×1 at 0.9959 0.7416 0.0859
O ×1 at 0.4962 0.7816 0.4146
O ×1 at 0.4982 0.7523 0.8136
O ×1 at 0.7076 0.5407 0.6450
O ×1 at 0.1823 0.5754 0.8833
O ×1 at 0.8000 0.5716 0.8875
O ×1 at 0.7948 0.4360 0.1139
O ×1 at 0.2202 0.4802 0.3595
O ×1 at 0.1772 0.4348 0.1218
O ×1 at 0.4966 0.2918 0.2166
O ×1 at 0.5083 0.2461 0.8823
O ×1 at 0.4983 0.2030 0.6196
O ×1 at 0.6784 0.1130 0.3912
O ×1 at 0.2196 0.9531 0.8729
O ×1 at 0.7805 0.9510 0.8729
O ×1 at 0.6914 0.9133 0.6151
O ×1 at 0.9986 0.7600 0.7057
O ×1 at 0.7860 0.4841 0.3547
Volume 614.0 Å³ per formula unit, formation energy -1.997 eV/atom